Crystal structures (calculated, ±0.03 eV per atom)

Li3Ni4O8
Space group C2/m (No. 12), 30 atoms in the conventional cell
Cell: a = 10.069 Å, b = 5.524 Å, c = 5.724 Å, β = 124.48 °
Li ×2 at 0.5000 0.5000 0.5000
Li ×4 at 0.7500 0.2500 0.5000
Ni ×4 at 0.2500 0.7500 0.0000
Ni ×2 at 0.5000 0.5000 0.0000
Ni ×2 at 0.5000 0.0000 0.0000
O ×4 at 0.2519 0.5000 0.2212
O ×4 at 0.7244 0.5000 0.2046
O ×8 at 0.5011 0.2522 0.2217
Volume 131.2 Å³ per formula unit, formation energy -21.33 eV per formula unit

Li4Ni5O10
Space group P1 (No. 1), 19 atoms in the conventional cell
Cell: a = 4.935 Å, b = 5.017 Å, c = 7.441 Å, α = 83.03 °, β = 71.93 °, γ = 70.37 °
Li ×1 at 0.0930 0.4978 0.7938
Li ×1 at 0.5020 0.4986 0.9824
Li ×1 at 0.9004 0.4974 0.2109
Li ×1 at 0.3051 0.5007 0.4087
Ni ×1 at 0.9949 0.0061 0.0028
Ni ×1 at 0.5942 0.0014 0.8027
Ni ×1 at 0.8037 0.9940 0.4024
Ni ×1 at 0.2076 0.9958 0.5963
Ni ×1 at 0.3999 0.0018 0.1983
O ×1 at 0.4641 0.1989 0.5967
O ×1 at 0.8467 0.2154 0.8124
O ×1 at 0.2481 0.2484 0.0126
O ×1 at 0.9667 0.7841 0.5917
O ×1 at 0.6546 0.2055 0.2026
O ×1 at 0.3228 0.7972 0.8123
O ×1 at 0.0962 0.2187 0.3887
O ×1 at 0.7120 0.7783 0.0026
O ×1 at 0.1425 0.7964 0.2024
O ×1 at 0.5454 0.7637 0.3798
Volume 164.9 Å³ per formula unit, formation energy -27.38 eV per formula unit

Li5Ni8O16
Space group P1 (No. 1), 58 atoms in the conventional cell
Cell: a = 6.401 Å, b = 7.565 Å, c = 12.268 Å, α = 91.34 °, β = 100.34 °, γ = 114.61 °
Li ×1 at 0.1266 0.7482 0.8725
Li ×1 at 0.8134 0.8679 0.1845
Li ×1 at 0.6317 0.7338 0.3794
Li ×1 at 0.4382 0.6471 0.5622
Li ×1 at 0.2464 0.5036 0.7508
Li ×1 at 0.9342 0.6246 0.0622
Li ×1 at 0.3899 0.2228 0.6126
Li ×1 at 0.1779 0.1190 0.8212
Li ×1 at 0.8824 0.2483 0.1141
Li ×1 at 0.6727 0.1552 0.3275
Ni ×1 at 0.4018 0.9342 0.0922
Ni ×1 at 0.2139 0.8100 0.2801
Ni ×1 at 0.0334 0.6915 0.4698
Ni ×1 at 0.9035 0.9380 0.5946
Ni ×1 at 0.7123 0.8050 0.7828
Ni ×1 at 0.5291 0.6855 0.9690
Ni ×1 at 0.3500 0.5670 0.1560
Ni ×1 at 0.1589 0.4402 0.3413
Ni ×1 at 0.8523 0.5694 0.6597
Ni ×1 at 0.6589 0.4379 0.8461
Ni ×1 at 0.4675 0.3119 0.0318
Ni ×1 at 0.2848 0.1914 0.2184
Ni ×1 at 0.0925 0.0698 0.4037
Ni ×1 at 0.9679 0.3120 0.5296
Ni ×1 at 0.7792 0.1849 0.7182
Ni ×1 at 0.5945 0.0593 0.9054
O ×1 at 0.1665 0.9753 0.5345
O ×1 at 0.1312 0.8988 0.1479
O ×1 at 0.6725 0.9671 0.0430
O ×1 at 0.4898 0.8298 0.2201
O ×1 at 0.6370 0.8991 0.6517
O ×1 at 0.4433 0.7735 0.8373
O ×1 at 0.2625 0.6750 0.0268
O ×1 at 0.3042 0.6993 0.4043
O ×1 at 0.1247 0.5630 0.6014
O ×1 at 0.0803 0.5323 0.2073
O ×1 at 0.9439 0.8174 0.3347
O ×1 at 0.9832 0.8304 0.7386
O ×1 at 0.6167 0.5996 0.1017
O ×1 at 0.7601 0.6761 0.5338
O ×1 at 0.7952 0.6956 0.9133
O ×1 at 0.4287 0.4762 0.2880
O ×1 at 0.5660 0.5411 0.7196
O ×1 at 0.2140 0.3067 0.0922
O ×1 at 0.2307 0.3344 0.4733
O ×1 at 0.3878 0.4030 0.8960
O ×1 at 0.0186 0.1791 0.2719
O ×1 at 0.0457 0.2036 0.6609
O ×1 at 0.9291 0.4731 0.7912
O ×1 at 0.8963 0.4112 0.3985
O ×1 at 0.7141 0.2996 0.5915
O ×1 at 0.7365 0.3449 0.9805
O ×1 at 0.5430 0.1918 0.1604
O ×1 at 0.3532 0.0850 0.3465
O ×1 at 0.5188 0.1811 0.7767
O ×1 at 0.3268 0.0267 0.9578
O ×1 at 0.8488 0.0673 0.8446
O ×1 at 0.8266 0.0548 0.4516
Volume 264.1 Å³ per formula unit, formation energy -38.75 eV per formula unit

LiNi9O10
Space group P-1 (No. 2), 20 atoms in the conventional cell
Cell: a = 5.067 Å, b = 5.852 Å, c = 6.545 Å, α = 102.93 °, β = 97.44 °, γ = 106.81 °
Li ×1 at 0.0000 0.5000 0.0000
Ni ×2 at 0.1982 0.8963 0.3962
Ni ×2 at 0.1986 0.4010 0.3969
Ni ×2 at 0.5982 0.6968 0.1968
Ni ×2 at 0.6026 0.2021 0.1982
Ni ×1 at 0.0000 0.0000 0.0000
O ×2 at 0.4993 0.2488 0.5004
O ×2 at 0.8989 0.0492 0.3001
O ×2 at 0.8956 0.5506 0.3068
O ×2 at 0.3082 0.8597 0.1031
O ×2 at 0.3068 0.3462 0.1023
Volume 177.1 Å³ per formula unit, formation energy -25.54 eV per formula unit

LiNiO2
Space group P1 (No. 1), 20 atoms in the conventional cell
Cell: a = 4.908 Å, b = 5.689 Å, c = 6.548 Å, α = 102.57 °, β = 99.12 °, γ = 106.91 °
Li ×1 at 0.0049 0.0037 0.0071
Li ×1 at 0.2049 0.3923 0.3830
Li ×1 at 0.3930 0.8028 0.8016
Li ×1 at 0.6127 0.1993 0.2031
Li ×1 at 0.7922 0.6053 0.6088
Ni ×1 at 0.3961 0.2981 0.8028
Ni ×1 at 0.6010 0.7021 0.1991
Ni ×1 at 0.8008 0.1013 0.6004
Ni ×1 at 0.9970 0.4975 0.0005
Ni ×1 at 0.2057 0.9015 0.3968
O ×1 at 0.9260 0.5631 0.2796
O ×1 at 0.9224 0.0433 0.3124
O ×1 at 0.0867 0.4350 0.7246
O ×1 at 0.0985 0.9747 0.6968
O ×1 at 0.2799 0.3605 0.0899
O ×1 at 0.2774 0.8237 0.0892
O ×1 at 0.5056 0.2299 0.5030
O ×1 at 0.5037 0.7750 0.4977
O ×1 at 0.6974 0.1726 0.9040
O ×1 at 0.6940 0.6183 0.8997
Volume 33.2 Å³ per formula unit, formation energy -6.20 eV per formula unit

LiNi2O4
Space group P-1 (No. 2), 7 atoms in the conventional cell
Cell: a = 2.822 Å, b = 4.857 Å, c = 5.051 Å, α = 109.25 °, β = 90.26 °, γ = 92.29 °
Li ×1 at 0.5000 0.0000 0.5000
Ni ×1 at 0.5000 0.5000 0.0000
Ni ×1 at 0.0000 0.0000 0.0000
O ×2 at 0.4829 0.7724 0.7979
O ×2 at 0.0323 0.2433 0.7835
Volume 65.3 Å³ per formula unit, formation energy -8.80 eV per formula unit

Li6Ni13O26
Space group P1 (No. 1), 45 atoms in the conventional cell
Cell: a = 4.914 Å, b = 9.703 Å, c = 9.801 Å, α = 67.61 °, β = 81.18 °, γ = 85.01 °
Li ×1 at 0.0477 0.5751 0.3449
Li ×1 at 0.8056 0.1045 0.2949
Li ×1 at 0.1155 0.7314 0.0302
Li ×1 at 0.8758 0.2702 0.9652
Li ×1 at 0.1909 0.8966 0.7050
Li ×1 at 0.9527 0.4231 0.6558
Ni ×1 at 0.1134 0.7297 0.5399
Ni ×1 at 0.8873 0.2697 0.4607
Ni ×1 at 0.6560 0.8008 0.3840
Ni ×1 at 0.4263 0.3478 0.3067
Ni ×1 at 0.9630 0.4226 0.1536
Ni ×1 at 0.1985 0.8840 0.2293
Ni ×1 at 0.4990 0.4995 0.0004
Ni ×1 at 0.7362 0.9563 0.0749
Ni ×1 at 0.2659 0.0469 0.9242
Ni ×1 at 0.8040 0.1163 0.7713
Ni ×1 at 0.0358 0.5762 0.8470
Ni ×1 at 0.5731 0.6517 0.6938
Ni ×1 at 0.3456 0.1997 0.6160
O ×1 at 0.4119 0.8178 0.5642
O ×1 at 0.1899 0.3659 0.4763
O ×1 at 0.8117 0.6338 0.5228
O ×1 at 0.5874 0.1819 0.4376
O ×1 at 0.7667 0.4458 0.3227
O ×1 at 0.9693 0.9002 0.3926
O ×1 at 0.5201 0.9722 0.2443
O ×1 at 0.3309 0.7111 0.3696
O ×1 at 0.0875 0.2460 0.2944
O ×1 at 0.6602 0.3314 0.1368
O ×1 at 0.2664 0.5156 0.1687
O ×1 at 0.0332 0.0534 0.0945
O ×1 at 0.9154 0.7852 0.2028
O ×1 at 0.6079 0.1347 0.9434
O ×1 at 0.8398 0.5996 0.0148
O ×1 at 0.1583 0.3988 0.9856
O ×1 at 0.4195 0.8708 0.0602
O ×1 at 0.4820 0.0310 0.7561
O ×1 at 0.3374 0.6677 0.8646
O ×1 at 0.0893 0.2152 0.7934
O ×1 at 0.9428 0.9401 0.9058
O ×1 at 0.7320 0.4838 0.8315
O ×1 at 0.6738 0.2907 0.6300
O ×1 at 0.2339 0.5539 0.6777
O ×1 at 0.0292 0.0987 0.6067
O ×1 at 0.9115 0.7527 0.7055
Volume 426.8 Å³ per formula unit, formation energy -55.07 eV per formula unit

Li7Ni5O12
Space group P1 (No. 1), 24 atoms in the conventional cell
Cell: a = 4.883 Å, b = 4.884 Å, c = 9.484 Å, α = 80.05 °, β = 85.51 °, γ = 60.47 °
Li ×1 at 0.5063 0.5001 0.7529
Li ×1 at 0.8272 0.8320 0.7535
Li ×1 at 0.1739 0.6672 0.2473
Li ×1 at 0.5099 0.9864 0.2449
Li ×1 at 0.8306 0.3419 0.2462
Li ×1 at 0.1616 0.1662 0.7538
Li ×1 at 0.5008 0.7502 0.9998
Ni ×1 at 0.8344 0.0836 0.0001
Ni ×1 at 0.4997 0.2515 0.4997
Ni ×1 at 0.8300 0.5825 0.4999
Ni ×1 at 0.1681 0.4171 0.0002
Ni ×1 at 0.1622 0.9152 0.5003
O ×1 at 0.8497 0.9316 0.3880
O ×1 at 0.8626 0.7114 0.1101
O ×1 at 0.5038 0.3521 0.1121
O ×1 at 0.8573 0.4314 0.8903
O ×1 at 0.8315 0.2352 0.6178
O ×1 at 0.4979 0.1469 0.8887
O ×1 at 0.5023 0.8581 0.6115
O ×1 at 0.1407 0.7898 0.8893
O ×1 at 0.1424 0.5655 0.6115
O ×1 at 0.5212 0.6237 0.3801
O ×1 at 0.1414 0.2897 0.3911
O ×1 at 0.1444 0.0707 0.1111
Volume 193.8 Å³ per formula unit, formation energy -38.58 eV per formula unit

* * *

Crystal structure (±0.03 eV/atom)

Li7Ni11O22
Space group P-1 (No. 2), 40 atoms in the conventional cell
Cell: a = 4.842 Å, b = 8.621 Å, c = 9.628 Å, α = 114.37 °, β = 94.40 °, γ = 95.66 °
Li ×2 at 0.7675 0.5907 0.0438; neighbours 6 O at 2.01–2.18 Å
Li ×1 at 0.5000 0.5000 0.5000; neighbours 6 O at 2.00–2.20 Å
Li ×2 at 0.4158 0.1427 0.3146; neighbours 6 O at 2.00–2.19 Å
Li ×2 at 0.8790 0.9535 0.2206; neighbours 6 O at 2.01–2.22 Å
Ni ×2 at 0.6772 0.7303 0.3602; neighbours 6 O at 1.84–2.04 Å
Ni ×2 at 0.8640 0.4552 0.7264; neighbours 6 O at 1.86–2.07 Å
Ni ×2 at 0.4091 0.6360 0.8194; neighbours 6 O at 1.83–1.92 Å
Ni ×2 at 0.7769 0.0912 0.5477; neighbours 6 O at 1.85–1.89 Å
Ni ×1 at 0.5000 0.0000 0.0000; neighbours 6 O at 1.88–2.04 Å
Ni ×2 at 0.0458 0.1864 0.0932; neighbours 6 O at 1.86–2.07 Å
O ×2 at 0.6958 0.6531 0.7110; neighbours 3 Ni at 1.83–2.04 Å, 2 Li at 2.00 Å
O ×2 at 0.6442 0.7858 0.0013; neighbours 3 Ni at 1.86–2.04 Å, 2 Li at 2.02–2.15 Å
O ×2 at 0.8033 0.5281 0.3625; neighbours 3 Ni at 1.88–1.91 Å, 1 Li at 2.11 Å
O ×2 at 0.3602 0.7116 0.4544; neighbours 3 Ni at 1.87–1.90 Å, 2 Li at 2.18–2.20 Å
O ×2 at 0.5483 0.4513 0.8350; neighbours 3 Ni at 1.85–2.02 Å, 2 Li at 2.01–2.08 Å
O ×2 at 0.9196 0.3896 0.0911; neighbours 3 Ni at 1.86–1.92 Å, 2 Li at 2.11–2.15 Å
O ×2 at 0.9891 0.7612 0.2709; neighbours 3 Ni at 1.84–2.07 Å, 2 Li at 2.02–2.18 Å
O ×2 at 0.8158 0.0020 0.8934; neighbours 3 Ni at 1.86–2.07 Å, 2 Li at 2.01–2.04 Å
O ×2 at 0.7184 0.1602 0.1816; neighbours 3 Ni at 1.88–1.92 Å, 2 Li at 2.05–2.17 Å
O ×2 at 0.4515 0.0601 0.6354; neighbours 3 Ni at 1.88–1.95 Å, 2 Li at 2.14–2.22 Å
O ×2 at 0.9163 0.9031 0.5585; neighbours 3 Ni at 1.85–2.04 Å, 2 Li at 2.07–2.19 Å
Volume 361.2 Å³ per formula unit, formation energy -1.339 eV/atom